Solid-state reactions, energies at 0 K (computed, from a machine-learned potential)

3 CaS + 2 AlCl3 ⟶ 3 CaCl2 + Al2S3   -194 ± 30 kJ/mol
K2S + 2 AgI ⟶ 2 KI + Ag2S   -200 ± 15 kJ/mol
3 Ag2S + 2 GaCl3 ⟶ 6 AgCl + Ga2S3   -50 ± 40 kJ/mol